Relaxed crystal structure (computed, from a machine-learned potential, ±0.7 kcal/mol per atom)

### Na2SeO5
Space group P1 (No. 1), 16 atoms in the conventional cell
Cell: a = 4.721 Å, b = 5.805 Å, c = 9.750 Å, α = 78.24 °, β = 79.31 °, γ = 66.94 °
Na ×1; neighbours 7 O at 2.32–2.89 Å
Na ×1; neighbours 6 O at 2.26–3.03 Å
Na ×1; neighbours 7 O at 2.36–2.87 Å
Na ×1; neighbours 6 O at 2.31–2.52 Å
Se ×1; neighbours 3 O at 1.64–1.90 Å
Se ×1; neighbours 3 O at 1.66–1.69 Å
O ×1; neighbours 1 Se at 1.69 Å, 3 Na at 2.36–2.52 Å
O ×1; neighbours 1 O at 1.33 Å, 2 Na at 2.38–2.45 Å
O ×1; neighbours 2 O at 1.33–1.36 Å, 2 Na at 2.87–3.03 Å
O ×1; neighbours 1 Se at 1.66 Å, 3 Na at 2.36–2.74 Å
O ×1; neighbours 1 Se at 1.65 Å, 2 Na at 2.36–2.44 Å
O ×1; neighbours 1 O at 1.45 Å, 3 Na at 2.32–2.44 Å
O ×1; neighbours 1 O at 1.36 Å, 3 Na at 2.31–2.42 Å
O ×1; neighbours 1 Se at 1.64 Å, 2 Na at 2.26–2.41 Å
O ×1; neighbours 1 Se at 1.67 Å, 3 Na at 2.41–2.58 Å
O ×1; neighbours 1 O at 1.45 Å, 1 Se at 1.90 Å, 3 Na at 2.38–2.89 Å
Volume 119.5 Å³ per formula unit, formation energy -192 kcal/mol